Relaxed crystal structures (computed, ±4 kJ/mol per atom)

Li2VSi2O6
Space group Pmn2_1 (No. 31), 66 atoms in the conventional cell
Cell: a = 10.132 Å, b = 7.054 Å, c = 9.672 Å
Li ×2 at 0.5000 0.8001 0.2452; neighbours 4 O at 1.81–2.20 Å
Li ×2 at 0.5000 0.7260 0.7300; neighbours 4 O at 2.08–2.12 Å
Li ×4 at 0.7337 0.2876 0.4636; neighbours 5 O at 2.02–2.46 Å
Li ×4 at 0.7389 0.2054 0.0317; neighbours 4 O at 1.99–2.24 Å
V ×2 at 0.5000 0.2474 0.2479; neighbours 6 O at 2.06–2.20 Å, 2 V at 2.81–2.83 Å
V ×2 at 0.5000 0.9926 0.0220; neighbours 6 O at 2.14–2.23 Å, 1 V at 2.83 Å
V ×2 at 0.5000 0.5119 0.4646; neighbours 6 O at 2.12–2.23 Å, 1 V at 2.81 Å
Si ×2 at 0.5000 0.9857 0.5349; neighbours 4 O at 1.59–1.65 Å
Si ×2 at 0.5000 0.5209 0.9671; neighbours 4 O at 1.59–1.65 Å
Si ×4 at 0.7267 0.0283 0.7556; neighbours 4 O at 1.60–1.64 Å
Si ×4 at 0.7251 0.4808 0.7416; neighbours 4 O at 1.60–1.64 Å
O ×2 at 0.5000 0.3083 0.0265; neighbours 1 Si at 1.61 Å, 2 V at 2.18–2.23 Å
O ×2 at 0.5000 0.6966 0.0699; neighbours 1 Si at 1.59 Å, 1 Li at 1.85 Å, 1 V at 2.14 Å
O ×2 at 0.5000 0.1956 0.4725; neighbours 1 Si at 1.60 Å, 2 V at 2.20–2.23 Å, 2 Li at 2.46 Å
O ×2 at 0.5000 0.8097 0.4320; neighbours 1 Si at 1.59 Å, 1 Li at 1.81 Å, 1 V at 2.12 Å
O ×4 at 0.6333 0.0365 0.1941; neighbours 1 Si at 1.60 Å, 2 V at 2.08–2.17 Å, 2 Li at 2.20–2.24 Å
O ×4 at 0.6212 0.5636 0.8573; neighbours 2 Si at 1.64 Å, 2 Li at 2.08 Å
O ×4 at 0.6215 0.9400 0.6439; neighbours 2 Si at 1.64 Å, 2 Li at 2.06–2.12 Å
O ×4 at 0.6379 0.4472 0.3041; neighbours 1 Si at 1.60 Å, 2 V at 2.06–2.14 Å, 1 Li at 2.14 Å
O ×4 at 0.6887 0.9650 0.9092; neighbours 1 Si at 1.60 Å, 2 Li at 2.02–2.13 Å, 1 V at 2.21 Å
O ×4 at 0.6798 0.5509 0.5915; neighbours 1 Si at 1.60 Å, 2 Li at 1.99–2.30 Å, 1 V at 2.21 Å
O ×4 at 0.7845 0.7457 0.2443; neighbours 2 Si at 1.60 Å
Volume 115.2 Å³ per formula unit, formation energy -2923 kJ/mol

BaSrCaSeO6
Space group F-43m (No. 216), 40 atoms in the conventional cell
Cell: a = 8.204 Å
Ba ×4 at 0.5000 0.5000 0.0000; neighbours 12 O at 2.91 Å
Sr ×4 at 0.7500 0.2500 0.2500; neighbours 6 O at 2.32 Å
Ca ×4 at 0.0000 0.5000 0.0000; neighbours 12 O at 2.91 Å
Se ×4 at 0.7500 0.7500 0.2500; neighbours 6 O at 1.78 Å
O ×24 at 0.0325 0.7500 0.7500; neighbours 1 Se at 1.78 Å, 1 Sr at 2.32 Å, 2 Ba at 2.91 Å, 2 Ca at 2.91 Å
Volume 138.1 Å³ per formula unit, formation energy -2243 kJ/mol

Ag2Zn3Si3O12
Space group Ia-3d (No. 230), 160 atoms in the conventional cell
Cell: a = 11.823 Å
Zn ×24 at 0.6250 0.5000 0.7500; neighbours 8 O at 2.27–2.33 Å
Si ×24 at 0.2500 0.6250 0.5000; neighbours 4 O at 1.64 Å
Ag ×16 at 0.2500 0.7500 0.7500; neighbours 6 O at 2.09 Å
O ×96 at 0.8372 0.5349 0.0597; neighbours 1 Si at 1.64 Å, 1 Ag at 2.09 Å, 2 Zn at 2.27–2.33 Å
Volume 206.6 Å³ per formula unit, formation energy -3293 kJ/mol

Li7Co3Mn2O12
Space group P-1 (No. 2), 24 atoms in the conventional cell
Cell: a = 4.950 Å, b = 5.597 Å, c = 7.454 Å, α = 79.01 °, β = 77.71 °, γ = 73.69 °
Li ×2 at 0.4988 0.3349 0.6532; neighbours 6 O at 2.04–2.18 Å
Li ×2 at 0.4948 0.1641 0.3466; neighbours 6 O at 1.97–2.19 Å
Li ×1 at 0.5000 0.0000 0.0000; neighbours 6 O at 2.08 Å
Li ×1 at 0.5000 0.5000 0.0000; neighbours 6 O at 1.99–2.08 Å
Li ×1 at 0.0000 0.5000 0.5000; neighbours 6 O at 2.00–2.03 Å
Mn ×2 at 0.0033 0.6655 0.8252; neighbours 6 O at 1.84–1.99 Å
Co ×2 at 0.0021 0.1679 0.8308; neighbours 6 O at 1.88–1.94 Å
Co ×1 at 0.0000 0.0000 0.5000; neighbours 6 O at 1.91–1.93 Å
O ×2 at 0.2264 0.1592 0.5932; neighbours 2 Co at 1.88–1.91 Å, 4 Li at 1.98–2.04 Å
O ×2 at 0.2184 0.0085 0.2529; neighbours 1 Mn at 1.90 Å, 2 Co at 1.92 Å, 3 Li at 2.09–2.13 Å
O ×2 at 0.2186 0.8399 0.9209; neighbours 2 Co at 1.92 Å, 1 Mn at 1.94 Å, 3 Li at 2.08–2.19 Å
O ×2 at 0.2288 0.6796 0.5953; neighbours 1 Mn at 1.84 Å, 1 Co at 1.93 Å, 4 Li at 1.97–2.05 Å
O ×2 at 0.2277 0.5030 0.2383; neighbours 1 Mn at 1.85 Å, 1 Co at 1.91 Å, 4 Li at 1.99–2.18 Å
O ×2 at 0.2210 0.3404 0.9194; neighbours 1 Co at 1.92 Å, 2 Mn at 1.92–1.99 Å, 3 Li at 2.08–2.16 Å
Volume 191.8 Å³ per formula unit, formation energy -4522 kJ/mol

Tl2UO4
Space group I4/mmm (No. 139), 14 atoms in the conventional cell
Cell: a = 4.336 Å, c = 13.711 Å
U ×2 at 0.5000 0.5000 0.5000; neighbours 6 O at 1.92–2.17 Å
Tl ×4 at 0.5000 0.5000 0.8467; neighbours 9 O at 2.84–3.07 Å
O ×4 at 0.5000 0.5000 0.6398; neighbours 1 U at 1.92 Å, 5 Tl at 2.84–3.07 Å
O ×4 at 0.0000 0.5000 0.0000; neighbours 2 U at 2.17 Å, 4 Tl at 3.02 Å
Volume 128.9 Å³ per formula unit, formation energy -1483 kJ/mol

CsCu2I3
Space group Cmcm (No. 63), 24 atoms in the conventional cell
Cell: a = 10.302 Å, b = 12.970 Å, c = 6.076 Å
Cs ×4 at 0.0000 0.8322 0.2500; neighbours 10 I at 3.83–4.35 Å
Cu ×8 at 0.6390 0.0000 0.5000; neighbours 4 I at 2.62–2.66 Å
I ×4 at 0.0000 0.3730 0.2500; neighbours 4 Cu at 2.66 Å, 2 Cs at 4.04 Å
I ×8 at 0.2180 0.8807 0.7500; neighbours 2 Cu at 2.62 Å, 4 Cs at 3.83–4.35 Å
Volume 203.0 Å³ per formula unit, formation energy -488 kJ/mol